# Polymorphs of Mg6CuBi (calculated, ±7 meV/atom)

A) Amm2, 175.0 Å³ per formula unit, energy above the lowest 0 meV/atom
   Mg: 1 Cu at 2.64 Å, 8 Mg at 3.02–3.25 Å, 2 Bi at 3.10 Å
   Mg: 10 Mg at 3.09–3.25 Å, 2 Cu at 3.17 Å
   Mg: 2 Cu at 2.90 Å, 8 Mg at 2.96–3.32 Å, 2 Bi at 3.14–3.33 Å
   Mg: 10 Mg at 3.08–3.32 Å, 2 Bi at 3.10 Å
   Cu: 8 Mg at 2.64–3.17 Å
   Bi: 10 Mg at 3.10–3.33 Å
B) Amm2, 173.2 Å³ per formula unit, energy above the lowest 20 meV/atom
   Mg: 2 Cu at 2.91–3.36 Å, 8 Mg at 3.05–3.38 Å, 2 Bi at 3.13 Å
   Mg: 7 Mg at 2.97–3.28 Å, 2 Cu at 3.02 Å, 2 Bi at 3.15 Å
   Mg: 2 Cu at 2.93 Å, 10 Mg at 2.99–3.34 Å
   Mg: 10 Mg at 3.04–3.34 Å, 2 Bi at 3.11 Å
   Cu: 10 Mg at 2.91–3.36 Å, 2 Bi at 3.35 Å
   Bi: 10 Mg at 3.11–3.15 Å, 2 Cu at 3.35 Å


# Polymorphs of Mg6CuCrO8 (±10 kJ/mol)

a) P4/mmm, 148.9 Å³ per formula unit, energy above the lowest 0.0 kJ/mol; a = 4.166 Å, c = 8.578 Å
   Mg: 6 O at 2.07–2.21 Å
   Cr: 6 O at 1.95–2.08 Å
   Cu: 6 O at 2.08–2.34 Å
   O: 0 to 2 Cr at 1.95–2.08 Å, 4 to 6 Mg at 2.07–2.21 Å, 0 to 2 Cu at 2.08–2.34 Å

b) P4/mmm, 148.3 Å³ per formula unit, energy above the lowest 23.7 kJ/mol; a = 4.175 Å, c = 8.504 Å
   Mg: 6 O at 2.01–2.21 Å
   Cr: 6 O at 2.04–2.09 Å
   Cu: 6 O at 2.09–2.24 Å
   O: 2 to 6 Mg at 2.01–2.21 Å, 0 to 2 Cu at 2.09–2.24 Å, 0 to 2 Cr at 2.04–2.09 Å


# Polymorphs of Mg6CuGa (±7 meV/atom)

a) Amm2, 157.2 Å³ per formula unit, energy above the lowest 0 meV/atom; a = 4.811 Å, b = 6.285 Å, c = 10.396 Å
   Mg (0.000, 0.251, 0.087): 2 Cu at 2.98–3.10 Å, 8 Mg at 3.00–3.15 Å, 2 Ga at 3.02–3.05 Å
   Mg (0.500, 0.242, 0.911): 8 Mg at 2.93–3.24 Å, 2 Cu at 2.97 Å, 2 Ga at 3.00 Å
   Mg (0.500, 0.500, 0.170): 2 Cu at 2.93 Å, 10 Mg at 2.93–3.15 Å
   Mg (0.500, 0.500, 0.668): 2 Ga at 2.97 Å, 10 Mg at 3.00–3.14 Å
   Ga (0.000, 0.500, 0.835): 10 Mg at 2.97–3.05 Å, 2 Cu at 3.14 Å
   Cu (0.000, 0.500, 0.331): 10 Mg at 2.93–3.10 Å, 2 Ga at 3.14 Å
b) Amm2, 157.4 Å³ per formula unit, energy above the lowest 1 meV/atom; a = 4.914 Å, b = 6.112 Å, c = 10.481 Å
   Mg (0.500, 0.746, 0.090): 2 Cu at 2.97–3.10 Å, 2 Ga at 2.97 Å, 8 Mg at 3.01–3.12 Å
   Mg (0.500, 0.500, 0.836): 10 Mg at 3.02–3.05 Å, 2 Cu at 3.06 Å
   Mg (0.000, 0.761, 0.906): 8 Mg at 2.92–3.19 Å, 2 Cu at 2.92 Å, 2 Ga at 2.96–3.11 Å
   Mg (0.000, 0.500, 0.663): 10 Mg at 3.00–3.07 Å, 2 Ga at 3.06 Å
   Ga (0.000, 0.500, 0.160): 10 Mg at 2.96–3.11 Å, 2 Cu at 3.15 Å
   Cu (0.500, 0.500, 0.349): 10 Mg at 2.92–3.10 Å, 2 Ga at 3.15 Å